# Crystal structures (calculated, from a machine-learned potential, ±0.03 eV per atom)

Na6Mg16Ta8Si3S33O144
Space group P1 (No. 1), 210 atoms in the conventional cell
Cell: a = 8.568 Å, b = 14.847 Å, c = 22.019 Å, α = 89.94 °, β = 89.74 °, γ = 89.89 °
Na: neighbours 5 to 7 O at 2.21–2.98 Å
Mg: neighbours 6 O at 1.86–2.18 Å
Ta: neighbours 6 O at 1.78–2.09 Å
Si: neighbours 4 O at 1.55–1.79 Å
S: neighbours 4 O at 1.42–1.59 Å
O: neighbours 0 to 1 S at 1.42–1.59 Å, 0 to 1 Mg at 1.86–2.18 Å, 0 to 1 Si at 1.55–1.79 Å, 0 to 1 Na at 2.21–2.98 Å, 0 to 1 Ta at 1.78–2.09 Å
Volume 2801.0 Å³ per formula unit, formation energy −450.06 eV per formula unit

Na14Mg4Ta4Si9S3O48
Space group P1 (No. 1), 246 atoms in the conventional cell
Cell: a = 8.907 Å, b = 15.567 Å, c = 21.838 Å, α = 90.42 °, β = 90.39 °, γ = 90.02 °
Na: neighbours 6 to 9 O at 2.24–3.05 Å
Mg: neighbours 4 to 6 O at 1.88–2.52 Å
Ta: neighbours 6 O at 1.82–2.36 Å
Si: neighbours 4 O at 1.57–1.72 Å
S: neighbours 4 O at 1.44–1.53 Å
O: neighbours 0 to 1 Si at 1.57–1.72 Å, 0 to 1 Mg at 1.88–2.52 Å, 0 to 4 Na at 2.24–3.05 Å, 0 to 1 Ta at 1.82–2.36 Å, 0 to 1 S at 1.44–1.53 Å
Volume 1009.3 Å³ per formula unit, formation energy −219.79 eV per formula unit

Na10Mg4Ta4Si7S5O48
Space group P1 (No. 1), 234 atoms in the conventional cell
Cell: a = 8.863 Å, b = 15.225 Å, c = 21.925 Å, α = 88.96 °, β = 89.94 °, γ = 89.89 °
Na: neighbours 5 to 9 O at 2.17–3.05 Å
Mg: neighbours 6 O at 1.86–2.43 Å
Ta: neighbours 6 O at 1.83–2.22 Å
Si: neighbours 4 O at 1.55–1.74 Å
S: neighbours 4 O at 1.42–1.53 Å
O: neighbours 0 to 1 Si at 1.55–1.74 Å, 0 to 1 Mg at 1.86–2.43 Å, 0 to 4 Na at 2.17–3.05 Å, 0 to 1 S at 1.42–1.53 Å, 0 to 1 Ta at 1.83–2.22 Å
Volume 986.0 Å³ per formula unit, formation energy −196.83 eV per formula unit

Na30Mg8Ta16Si27S9O144
Space group P1 (No. 1), 234 atoms in the conventional cell
Cell: a = 8.854 Å, b = 15.367 Å, c = 22.024 Å, α = 89.86 °, β = 89.84 °, γ = 89.88 °
Na: neighbours 5 to 8 O at 2.20–3.05 Å
Mg: neighbours 5 to 6 O at 1.91–2.56 Å
Ta: neighbours 6 O at 1.84–2.20 Å
Si: neighbours 4 O at 1.54–1.72 Å
S: neighbours 4 O at 1.43–1.52 Å
O: neighbours 0 to 1 S at 1.43–1.52 Å, 0 to 1 Mg at 1.91–2.56 Å, 0 to 3 Na at 2.20–3.05 Å, 0 to 1 Si at 1.54–1.72 Å, 0 to 1 Ta at 1.84–2.20 Å
Volume 2996.6 Å³ per formula unit, formation energy −636.18 eV per formula unit

* * *

# Crystal structures (±0.7 kcal/mol per atom)

Na18Mg8Ta4Si9S9O72
Space group P1 (No. 1), 120 atoms in the conventional cell
Cell: a = 8.855 Å, b = 8.857 Å, c = 22.009 Å, α = 90.46 °, β = 91.05 °, γ = 119.99 °
Na: neighbours 5 to 8 O at 2.22–3.05 Å
Mg: neighbours 4 to 6 O at 1.90–2.35 Å
Ta: neighbours 6 O at 1.81–2.23 Å
Si: neighbours 4 O at 1.57–1.74 Å
S: neighbours 4 O at 1.43–1.53 Å
O: neighbours 0 to 1 Si at 1.57–1.74 Å, 0 to 1 Mg at 1.90–2.35 Å, 0 to 3 Na at 2.22–3.05 Å, 0 to 1 S at 1.43–1.53 Å, 0 to 1 Ta at 1.81–2.23 Å
Volume 1494.6 Å³ per formula unit, formation energy -6790 kcal/mol

Na4Mg3TiSiS5O24
Space group P1 (No. 1), 114 atoms in the conventional cell
Cell: a = 8.661 Å, b = 8.670 Å, c = 21.792 Å, α = 89.72 °, β = 89.87 °, γ = 60.06 °
Na: neighbours 5 to 9 O at 2.22–3.02 Å
Mg: neighbours 6 O at 1.90–2.30 Å
Ti: neighbours 6 O at 1.71–2.13 Å
Si: neighbours 4 O at 1.57–1.78 Å
S: neighbours 4 O at 1.44–1.52 Å
O: neighbours 0 to 1 S at 1.44–1.52 Å, 0 to 1 Mg at 1.90–2.30 Å, 0 to 3 Na at 2.22–3.02 Å, 0 to 1 Si at 1.57–1.78 Å, 0 to 1 Ti at 1.71–2.13 Å
Volume 472.7 Å³ per formula unit, formation energy -2006 kcal/mol